# W2C polymorphs (calculated, ±1.9 kJ/mol)

a) P-3m1, 37.2 Å³ per formula unit, relative energy 20.9 kJ/mol; a = 3.041 Å, c = 4.648 Å
   W (0.333, 0.667, 0.745): 3 C at 2.12 Å, 12 W at 2.88–3.04 Å
   C (0.000, 0.000, 0.000): 6 W at 2.12 Å
b) Pbcn, 37.1 Å³ per formula unit, relative energy 0.0 kJ/mol; a = 4.728 Å, b = 6.048 Å, c = 5.194 Å
   W (0.244, 0.123, 0.082): 3 C at 2.10 Å, 12 W at 2.88–3.02 Å
   C (0.500, 0.122, 0.750): 6 W at 2.10 Å
c) P-31m, 37.2 Å³ per formula unit, relative energy 0.7 kJ/mol; a = 5.206 Å, c = 4.753 Å
   W (0.667, 0.667, 0.247): 3 C at 2.09–2.11 Å, 12 W at 2.92–3.01 Å
   C (0.000, 0.000, 0.000): 6 W at 2.09 Å
   C (0.667, 0.333, 0.500): 6 W at 2.11 Å
d) Pnnm, 37.1 Å³ per formula unit, relative energy 1.2 kJ/mol; a = 4.691 Å, b = 5.251 Å, c = 3.010 Å
   W (0.260, 0.659, 0.500): 3 C at 2.11 Å, 12 W at 2.80–3.03 Å
   C (0.000, 0.500, 0.000): 6 W at 2.11 Å

* * *

# CaMg6W polymorphs (±7 meV/atom)

1) Amm2, 177.6 Å³ per formula unit, relative energy 106 meV/atom; a = 5.071 Å, b = 6.408 Å, c = 10.933 Å
   Ca (0.500, 0.500, 0.336): 10 Mg at 3.05–3.29 Å, 2 W at 3.20 Å
   Mg (0.500, 0.274, 0.090): 8 Mg at 2.90–3.51 Å, 2 W at 3.01 Å, 2 Ca at 3.05–3.29 Å
   Mg (0.500, 0.500, 0.832): 10 Mg at 3.11–3.18 Å, 2 Ca at 3.20 Å
   Mg (0.000, 0.260, 0.917): 2 W at 3.04–3.29 Å, 8 Mg at 3.07–3.34 Å, 2 Ca at 3.16 Å
   Mg (0.000, 0.500, 0.659): 10 Mg at 3.12–3.22 Å, 2 W at 3.20 Å
   W (0.000, 0.500, 0.158): 10 Mg at 3.01–3.29 Å, 2 Ca at 3.20 Å

2) P4/mmm, 174.8 Å³ per formula unit, relative energy 0 meV/atom; a = 6.333 Å, c = 4.359 Å
   Ca (0.000, 0.000, 0.500): 12 Mg at 3.17–3.29 Å, 2 Ca at 4.36 Å
   Mg (0.500, 0.000, 0.500): 8 Mg at 3.13 Å, 2 W at 3.17 Å, 2 Ca at 3.17 Å
   Mg (0.275, 0.275, 0.000): 8 Mg at 2.84–3.49 Å, 2 W at 2.97 Å, 2 Ca at 3.29 Å
   W (0.500, 0.500, 0.500): 12 Mg at 2.97–3.17 Å

* * *

# Ca2MgWO6 polymorphs (±1.5 kcal/mol)

A) Fm-3m, 116.8 Å³ per formula unit, relative energy 21.6 kcal/mol; a = 7.759 Å
   Ca (0.250, 0.750, 0.750): 12 O at 2.74 Å
   Mg (0.000, 0.000, 0.000): 6 O at 1.98 Å
   W (0.500, 0.000, 0.000): 6 O at 1.90 Å
   O (0.756, 0.000, 0.500): 1 W at 1.90 Å, 1 Mg at 1.98 Å, 4 Ca at 2.74 Å

B) P2_1/c, 114.5 Å³ per formula unit, relative energy 0.0 kcal/mol; a = 5.388 Å, b = 5.538 Å, c = 9.366 Å, β = 125.0 °
   Ca (0.763, 0.950, 0.252): 9 O at 2.32–3.13 Å
   Mg (0.000, 0.500, 0.500): 6 O at 2.05–2.08 Å
   W (0.500, 0.000, 0.500): 6 O at 1.91 Å
   O (0.829, 0.695, 0.043): 1 W at 1.91 Å, 1 Mg at 2.07 Å, 3 Ca at 2.35–2.66 Å
   O (0.259, 0.784, 0.952): 1 W at 1.92 Å, 1 Mg at 2.08 Å, 3 Ca at 2.36–2.71 Å
   O (0.654, 0.527, 0.241): 1 W at 1.91 Å, 1 Mg at 2.05 Å, 3 Ca at 2.32–3.13 Å

* * *

# Ca2FeWO6 polymorphs (±7 meV/atom)

a) P-1, 116.7 Å³ per formula unit, relative energy 28 meV/atom; a = 5.416 Å, b = 5.424 Å, c = 5.432 Å, α = 61.5 °, β = 61.5 °, γ = 61.6 °
   Ca (0.250, 0.253, 0.248): 9 O at 2.31–2.84 Å
   Fe (0.500, 0.500, 0.500): 6 O at 2.07 Å
   W (0.000, 0.000, 0.000): 6 O at 1.91 Å
   O (0.233, 0.680, 0.840): 1 W at 1.91 Å, 1 Fe at 2.07 Å, 3 Ca at 2.32–2.78 Å
   O (0.676, 0.844, 0.226): 1 W at 1.91 Å, 1 Fe at 2.08 Å, 3 Ca at 2.32–2.84 Å
   O (0.845, 0.238, 0.676): 1 W at 1.91 Å, 1 Fe at 2.08 Å, 3 Ca at 2.31–2.76 Å
b) R3, 116.9 Å³ per formula unit, relative energy 28 meV/atom; a = 5.544 Å, c = 13.178 Å
   Ca (0.333, 0.667, 0.424): 9 O at 2.32–2.85 Å
   Ca (0.333, 0.667, 0.925): 9 O at 2.33–2.93 Å
   Fe (0.333, 0.667, 0.182): 6 O at 2.06–2.09 Å
   W (0.000, 0.000, 0.016): 6 O at 1.90–1.93 Å
   O (0.427, 0.017, 0.270): 1 W at 1.90 Å, 1 Fe at 2.09 Å, 3 Ca at 2.33–2.85 Å
   O (0.239, 0.310, 0.102): 1 W at 1.93 Å, 1 Fe at 2.06 Å, 3 Ca at 2.32–2.93 Å
c) Fm-3m, 118.7 Å³ per formula unit, relative energy 115 meV/atom; a = 7.802 Å
   Ca (0.750, 0.250, 0.250): 12 O at 2.76 Å
   Fe (0.500, 0.000, 0.000): 6 O at 2.00 Å
   W (0.500, 0.500, 0.000): 6 O at 1.90 Å
   O (0.500, 0.000, 0.256): 1 W at 1.90 Å, 1 Fe at 2.00 Å, 4 Ca at 2.76 Å
d) P2_1/c, 116.0 Å³ per formula unit, relative energy 0 meV/atom; a = 5.420 Å, b = 5.597 Å, c = 9.333 Å, β = 124.9 °
   Ca (0.733, 0.058, 0.747): 8 O at 2.32–2.72 Å
   Fe (0.500, 0.000, 0.000): 6 O at 2.05–2.13 Å
   W (0.000, 0.500, 0.000): 6 O at 1.92 Å
   O (0.333, 0.810, 0.547): 1 W at 1.92 Å, 1 Fe at 2.11 Å, 3 Ca at 2.34–2.66 Å
   O (0.853, 0.028, 0.258): 1 W at 1.92 Å, 1 Fe at 2.05 Å, 2 Ca at 2.32–2.39 Å
   O (0.764, 0.784, 0.949): 1 W at 1.92 Å, 1 Fe at 2.13 Å, 3 Ca at 2.36–2.72 Å

* * *

# Crystal structures (±0.03 eV/atom)

Ca3Mn2W2O12
Space group P1 (No. 1), 19 atoms in the conventional cell
Cell: a = 5.407 Å, b = 5.510 Å, c = 7.498 Å, α = 89.37 °, β = 89.63 °, γ = 86.12 °
Ca ×1 at 0.9997 0.0473 0.7458
Ca ×1 at 0.9973 0.9549 0.2486
Ca ×1 at 0.5178 0.4506 0.2506
Mn ×1 at 0.0049 0.4979 0.4949
Mn ×1 at 0.5007 0.9889 0.0037
W ×1 at 0.0066 0.5016 0.9849
W ×1 at 0.4992 0.9881 0.5124
O ×1 at 0.2828 0.2742 0.5377
O ×1 at 0.1730 0.7894 0.9686
O ×1 at 0.7152 0.7139 0.4479
O ×1 at 0.8077 0.2360 0.0440
O ×1 at 0.7719 0.1885 0.4619
O ×1 at 0.7151 0.7151 0.0559
O ×1 at 0.2175 0.8123 0.5295
O ×1 at 0.2820 0.2827 0.9618
O ×1 at 0.9304 0.4923 0.7475
O ×1 at 0.5791 0.9711 0.7518
O ×1 at 0.4238 0.0235 0.2483
O ×1 at 0.0895 0.5161 0.2511
Volume 222.8 Å³ per formula unit, formation energy −2.622 eV/atom

BiS2
Space group C2/m (No. 12), 24 atoms in the conventional cell
Cell: a = 15.749 Å, b = 3.999 Å, c = 11.347 Å, β = 127.41 °
Bi ×4 at 0.2993 0.0000 0.3992
Bi ×4 at 0.8933 0.5000 0.1123
S ×4 at 0.8439 0.5000 0.6606
S ×4 at 0.2871 0.5000 0.1524
S ×4 at 0.9217 0.0000 0.9620
S ×4 at 0.0342 0.0000 0.4452
Volume 71.0 Å³ per formula unit, formation energy −0.240 eV/atom

Co3Al5O12
Space group C2/m (No. 12), 80 atoms in the conventional cell
Cell: a = 9.807 Å, b = 5.687 Å, c = 13.802 Å, β = 90.21 °
Al ×4 at 0.6595 0.0000 0.6640
Al ×8 at 0.5804 0.7468 0.8367
Al ×4 at 0.2500 0.7500 0.5000
Al ×4 at 0.8342 0.0000 0.8366
Co ×4 at 0.6669 0.0000 0.0456
Co ×4 at 0.3269 0.0000 0.7066
Co ×4 at 0.9928 0.0000 0.3803
O ×4 at 0.9981 0.0000 0.7603
O ×4 at 0.6771 0.0000 0.4228
O ×4 at 0.3353 0.0000 0.0939
O ×4 at 0.5149 0.0000 0.7520
O ×4 at 0.1839 0.0000 0.4210
O ×4 at 0.8383 0.0000 0.0982
O ×8 at 0.4177 0.7429 0.9025
O ×8 at 0.5990 0.2409 0.5848
O ×8 at 0.2604 0.2211 0.2466
Volume 192.5 Å³ per formula unit, formation energy −2.521 eV/atom

* * *

# Ca2WN2 polymorphs (±7 meV/atom)

1) C2/m, 82.1 Å³ per formula unit, energy above the lowest 0 meV/atom; a = 10.979 Å, b = 5.124 Å, c = 6.546 Å, β = 116.9 °
   Ca (0.822, 0.500, 0.371): 5 N at 2.52–2.66 Å
   Ca (0.975, 0.000, 0.231): 4 N at 2.37–2.58 Å
   W (0.644, 0.000, 0.131): 3 N at 1.88–2.10 Å, 1 W at 2.84 Å
   N (0.817, 0.000, 0.387): 1 W at 1.88 Å, 5 Ca at 2.37–2.66 Å
   N (0.502, 0.000, 0.782): 2 W at 1.94–2.10 Å, 4 Ca at 2.52–2.58 Å
2) C2/m, 89.2 Å³ per formula unit, energy above the lowest 14 meV/atom; a = 11.311 Å, b = 5.227 Å, c = 7.578 Å, β = 127.2 °
   Ca (0.680, 0.000, 0.784): 5 N at 2.48–2.71 Å
   Ca (0.563, 0.500, 0.341): 5 N at 2.44–3.10 Å
   W (0.870, 0.500, 0.809): 2 N at 1.83–1.89 Å, 1 W at 2.59 Å
   N (0.691, 0.500, 0.777): 1 W at 1.89 Å, 5 Ca at 2.44–2.71 Å
   N (0.405, 0.000, 0.604): 1 W at 1.83 Å, 5 Ca at 2.48–3.10 Å